Relaxed crystal structures (computed, machine-learned potential, ±0.05 eV per atom)

NaBa3Si23
Space group Pm-3n (No. 223), 54 atoms in the conventional cell
Cell: a = 10.262 Å
Ba ×6 at 0.2500 0.5000 0.0000; neighbours 24 Si at 3.48–3.93 Å, 2 Ba at 5.13 Å
Na ×2 at 0.0000 0.0000 0.0000; neighbours 20 Si at 3.28–3.37 Å
Si ×16 at 0.3157 0.6843 0.3157; neighbours 4 Si at 2.34–2.35 Å, 1 Na at 3.28 Å, 3 Ba at 3.81 Å
Si ×24 at 0.5000 0.3794 0.1951; neighbours 4 Si at 2.35–2.48 Å, 1 Na at 3.37 Å, 3 Ba at 3.48–3.93 Å
Si ×6 at 0.2500 0.0000 0.5000; neighbours 4 Si at 2.40 Å, 4 Ba at 3.63 Å
Volume 540.4 Å³ per formula unit, formation energy -2.97 eV per formula unit

Ni15Al4Ge
Space group P4/mmm (No. 123), 20 atoms in the conventional cell
Cell: a = 3.545 Å, c = 17.725 Å
Al ×2 at 0.5000 0.5000 0.2006; neighbours 12 Ni at 2.50 Å
Al ×2 at 0.5000 0.5000 0.4001; neighbours 12 Ni at 2.50 Å
Ni ×1 at 0.0000 0.0000 0.0000; neighbours 8 Ni at 2.50 Å, 4 Ge at 2.51 Å
Ni ×2 at 0.0000 0.0000 0.1998; neighbours 4 Al at 2.51 Å, 8 Ni at 2.51 Å
Ni ×2 at 0.0000 0.0000 0.4001; neighbours 8 Ni at 2.50 Å, 4 Al at 2.51 Å
Ni ×4 at 0.0000 0.5000 0.0998; neighbours 2 Ge at 2.50 Å, 8 Ni at 2.50 Å, 2 Al at 2.52 Å
Ni ×4 at 0.0000 0.5000 0.3003; neighbours 4 Al at 2.50 Å, 8 Ni at 2.50 Å
Ni ×2 at 0.0000 0.5000 0.5000; neighbours 4 Al at 2.51 Å, 8 Ni at 2.51 Å
Ge ×1 at 0.5000 0.5000 0.0000; neighbours 12 Ni at 2.50 Å
Volume 222.7 Å³ per formula unit, formation energy -8.14 eV per formula unit
Same arrangement of atoms: Ni15Al4Sn, Ni15Al4Sb, CrNi15Al4

MgNb2I6O2
Space group P1 (No. 1), 11 atoms in the conventional cell
Cell: a = 3.860 Å, b = 7.662 Å, c = 11.388 Å, α = 83.08 °, β = 80.37 °, γ = 75.47 °
Mg ×1 at 0.2697 0.3607 0.1225; neighbours 1 O at 2.09 Å, 5 I at 2.82–2.88 Å
Nb ×1 at 0.9010 0.0310 0.1891; neighbours 2 O at 1.98 Å, 4 I at 2.64–3.18 Å
Nb ×1 at 0.1535 0.9457 0.7992; neighbours 2 O at 1.90–2.01 Å, 4 I at 2.66–3.14 Å
I ×1 at 0.6746 0.3704 0.3048; neighbours 2 Mg at 2.82 Å, 1 Nb at 2.93 Å
I ×1 at 0.8934 0.2863 0.9472; neighbours 2 Mg at 2.84 Å, 2 Nb at 3.14–3.18 Å
I ×1 at 0.1231 0.1730 0.6029; neighbours 1 Nb at 2.66 Å
I ×1 at 0.1154 0.7399 0.0440; neighbours 2 Nb at 2.81–3.03 Å, 1 Mg at 2.88 Å
I ×1 at 0.3477 0.6361 0.6950; neighbours 1 Nb at 2.66 Å
I ×1 at 0.9031 0.8252 0.3925; neighbours 1 Nb at 2.64 Å
O ×1 at 0.6208 0.9582 0.8255; neighbours 2 Nb at 1.90–2.01 Å
O ×1 at 0.3870 0.0818 0.1661; neighbours 2 Nb at 1.98 Å, 1 Mg at 2.09 Å
Volume 320.4 Å³ per formula unit, formation energy -13.15 eV per formula unit

MnAu2
Space group I4/mmm (No. 139), 6 atoms in the conventional cell
Cell: a = 3.359 Å, c = 8.683 Å
Mn ×2 at 0.0000 0.0000 0.0000; neighbours 10 Au at 2.76–2.94 Å, 4 Mn at 3.36 Å
Au ×4 at 0.0000 0.0000 0.6617; neighbours 5 Mn at 2.76–2.94 Å, 9 Au at 2.81–3.36 Å
Volume 49.0 Å³ per formula unit, formation energy -0.76 eV per formula unit
Same arrangement of atoms: ZrPd2, ZrAg2, TiPd2

Mg14ZrBi
Space group P-6m2 (No. 187), 16 atoms in the conventional cell
Cell: a = 6.402 Å, c = 10.297 Å
Mg ×3 at 0.0059 0.5030 0.0000; neighbours 10 Mg at 3.13–3.26 Å, 2 Zr at 3.20 Å
Mg ×3 at 0.9965 0.4983 0.5000; neighbours 10 Mg at 3.17–3.23 Å, 2 Bi at 3.20 Å
Mg ×6 at 0.1639 0.8361 0.2452; neighbours 1 Zr at 3.11 Å, 10 Mg at 3.13–3.25 Å, 1 Bi at 3.19 Å
Mg ×2 at 0.6667 0.3333 0.2443; neighbours 12 Mg at 3.14–3.21 Å
Zr ×1 at 0.0000 0.0000 0.0000; neighbours 12 Mg at 3.11–3.20 Å
Bi ×1 at 0.0000 0.0000 0.5000; neighbours 12 Mg at 3.19 Å
Volume 365.5 Å³ per formula unit, formation energy -0.27 eV per formula unit
Same arrangement of atoms: BaMg14Mn, Mg14MoW, NaMg14Mo, SrMg14Cd

LiPaO3
Space group Pm-3m (No. 221), 5 atoms in the conventional cell
Cell: a = 4.308 Å
Li ×1 at 0.5000 0.5000 0.5000
Pa ×1 at 0.0000 0.0000 0.0000; neighbours 6 O at 2.15 Å
O ×3 at 0.0000 0.0000 0.5000; neighbours 2 Pa at 2.15 Å
Volume 79.9 Å³ per formula unit, formation energy -15.70 eV per formula unit
Same arrangement of atoms: CdMnO3, PdSbO3, GeTeO3

SrZrCo
Space group F-43m (No. 216), 12 atoms in the conventional cell
Cell: a = 6.610 Å
Sr ×4 at 0.0000 0.0000 0.5000; neighbours 4 Zr at 2.86 Å, 6 Co at 3.31 Å, 12 Sr at 4.67 Å
Zr ×4 at 0.7500 0.7500 0.7500; neighbours 4 Sr at 2.86 Å, 4 Co at 2.86 Å
Co ×4 at 0.0000 0.5000 0.5000; neighbours 4 Zr at 2.86 Å, 6 Sr at 3.31 Å
Volume 72.2 Å³ per formula unit, formation energy 3.41 eV per formula unit
Same arrangement of atoms: HoPtBi, GdPtSb, HoAuPb, LiPrSn

K3PSe4
Space group Pnma (No. 62), 32 atoms in the conventional cell
Cell: a = 9.298 Å, b = 10.813 Å, c = 9.528 Å
K ×8 at 0.9430 0.4558 0.8028; neighbours 7 Se at 3.23–3.55 Å
K ×4 at 0.3575 0.7500 0.9150; neighbours 7 Se at 3.21–3.77 Å
P ×4 at 0.7786 0.7500 0.0227; neighbours 4 Se at 2.20–2.22 Å
Se ×4 at 0.8118 0.7500 0.2508; neighbours 1 P at 2.20 Å, 5 K at 3.21–3.29 Å
Se ×4 at 0.9894 0.7500 0.9142; neighbours 1 P at 2.22 Å, 6 K at 3.37–3.55 Å
Se ×8 at 0.3408 0.4180 0.0350; neighbours 1 P at 2.20 Å, 5 K at 3.35–3.77 Å
Volume 239.5 Å³ per formula unit, formation energy -8.22 eV per formula unit